## Crystal structures (computed, machine-learned potential, ±1.2 kcal/mol per atom)

### Na11W13O39
Space group P-1 (No. 2), 63 atoms in the conventional cell
Cell: a = 6.674 Å, b = 8.615 Å, c = 13.892 Å, α = 75.64 °, β = 80.79 °, γ = 75.03 °
Na ×2 at 0.6136 0.1937 0.4599
Na ×2 at 0.4628 0.2721 0.8462
Na ×1 at 0.0000 0.5000 0.0000
Na ×2 at 0.8492 0.5759 0.3831
Na ×2 at 0.2336 0.8834 0.9223
Na ×2 at 0.0781 0.9644 0.3072
W ×2 at 0.6533 0.4242 0.6163
W ×1 at 0.5000 0.5000 0.0000
W ×2 at 0.4236 0.0365 0.6925
W ×2 at 0.8072 0.3465 0.2303
W ×2 at 0.9601 0.2715 0.8460
W ×2 at 0.1155 0.1934 0.4601
W ×2 at 0.2693 0.1169 0.0778
O ×1 at 0.5000 0.5000 0.5000
O ×2 at 0.5794 0.4627 0.3085
O ×2 at 0.6570 0.4240 0.1142
O ×2 at 0.2686 0.6182 0.0754
O ×2 at 0.6961 0.1518 0.2696
O ×2 at 0.7703 0.6149 0.5752
O ×2 at 0.5381 0.2306 0.6540
O ×2 at 0.9192 0.5406 0.1919
O ×2 at 0.3854 0.3071 0.0366
O ×2 at 0.3468 0.0744 0.3861
O ×2 at 0.1920 0.1538 0.7693
O ×2 at 0.0359 0.2296 0.1529
O ×2 at 0.1153 0.1924 0.9616
O ×2 at 0.8087 0.3434 0.7304
O ×2 at 0.5759 0.9642 0.8079
O ×2 at 0.8841 0.3079 0.5384
O ×1 at 0.5000 0.0000 0.0000
O ×2 at 0.2688 0.1155 0.5768
O ×2 at 0.9582 0.2684 0.3472
O ×2 at 0.8458 0.0770 0.8845
O ×1 at 0.0000 0.0000 0.5000
Volume 743.6 Å³ per formula unit, formation energy -3265 kcal/mol

---

### SrFe2Se4O12
Space group P2/m (No. 10), 19 atoms in the conventional cell
Cell: a = 7.030 Å, b = 5.365 Å, c = 7.116 Å, β = 91.68 °
Sr ×1 at 0.5000 0.5000 0.0000
Fe ×1 at 0.0000 0.0000 0.0000
Fe ×1 at 0.5000 0.5000 0.5000
Se ×2 at 0.9130 0.5000 0.7787
Se ×2 at 0.2935 0.0000 0.6081
O ×2 at 0.2280 0.5000 0.4156
O ×2 at 0.1041 0.0000 0.7442
O ×4 at 0.5720 0.2430 0.3063
O ×4 at 0.1831 0.2660 0.0906
Volume 268.3 Å³ per formula unit, formation energy -640 kcal/mol

---

### MgHg4Cr4H4O18
Space group P1 (No. 1), 31 atoms in the conventional cell
Cell: a = 5.222 Å, b = 6.478 Å, c = 12.858 Å, α = 92.64 °, β = 99.91 °, γ = 112.54 °
Mg ×1 at 0.3582 0.5192 0.5625
Cr ×1 at 0.1787 0.2149 0.3714
Cr ×1 at 0.6268 0.3205 0.0961
Cr ×1 at 0.9225 0.7784 0.6277
Cr ×1 at 0.3646 0.7188 0.9024
Hg ×1 at 0.9303 0.6390 0.3654
Hg ×1 at 0.0039 0.8877 0.1140
Hg ×1 at 0.6698 0.1268 0.5739
Hg ×1 at 0.9904 0.1452 0.8707
H ×1 at 0.3870 0.6621 0.2036
H ×1 at 0.5433 0.8854 0.2738
H ×1 at 0.6092 0.3623 0.7693
H ×1 at 0.4305 0.1080 0.7795
O ×1 at 0.9501 0.9475 0.3221
O ×1 at 0.7263 0.5903 0.1571
O ×1 at 0.9834 0.0624 0.6664
O ×1 at 0.2639 0.4605 0.8367
O ×1 at 0.4054 0.3361 0.3013
O ×1 at 0.7703 0.1877 0.1732
O ×1 at 0.6919 0.6013 0.6896
O ×1 at 0.2210 0.8675 0.8334
O ×1 at 0.0312 0.3907 0.4303
O ×1 at 0.2644 0.1828 0.0646
O ×1 at 0.2091 0.7410 0.6053
O ×1 at 0.7244 0.8518 0.9268
O ×1 at 0.3712 0.2289 0.5019
O ×1 at 0.7387 0.3336 0.9876
O ×1 at 0.6959 0.7326 0.5052
O ×1 at 0.2696 0.6981 0.0152
O ×1 at 0.3534 0.7728 0.2465
O ×1 at 0.6046 0.2106 0.7618
Volume 392.7 Å³ per formula unit, formation energy -930 kcal/mol

---

### VOF3
Space group Cm (No. 8), 40 atoms in the conventional cell
Cell: a = 12.352 Å, b = 7.722 Å, c = 5.890 Å, β = 108.69 °
V ×2 at 0.2049 0.0000 0.6843
V ×2 at 0.7254 0.0000 0.1995
V ×2 at 0.4713 0.0000 0.4371
V ×2 at 0.9670 0.0000 0.9397
O ×2 at 0.1032 0.0000 0.7973
O ×2 at 0.8766 0.0000 0.6832
O ×2 at 0.3982 0.0000 0.1666
O ×2 at 0.6455 0.0000 0.9332
F ×4 at 0.5123 0.2885 0.0107
F ×4 at 0.2654 0.1969 0.7885
F ×4 at 0.7635 0.2141 0.2787
F ×2 at 0.6238 0.0000 0.3688
F ×4 at 0.5143 0.2129 0.5205
F ×2 at 0.1341 0.0000 0.3804
F ×2 at 0.8745 0.0000 0.1308
F ×2 at 0.3636 0.0000 0.5817
Volume 66.5 Å³ per formula unit, formation energy -303 kcal/mol

---

### Li9Co7O16
Space group Pm (No. 6), 32 atoms in the conventional cell
Cell: a = 4.844 Å, b = 5.601 Å, c = 9.410 Å, β = 99.71 °
Li ×2 at 0.7479 0.2569 0.2460
Li ×1 at 0.7474 0.0000 0.7510
Li ×1 at 0.2525 0.0000 0.2498
Li ×2 at 0.2536 0.7461 0.7530
Li ×1 at 0.2551 0.5000 0.2451
Li ×1 at 0.7391 0.5000 0.7545
Li ×1 at 0.5044 0.5000 0.0019
Co ×2 at 0.0013 0.2537 0.9995
Co ×1 at 0.9999 0.0000 0.5001
Co ×1 at 0.9999 0.5000 0.5001
Co ×2 at 0.5000 0.7502 0.5000
Co ×1 at 0.5000 0.0000 0.9997
O ×1 at 0.8946 0.5000 0.1148
O ×2 at 0.8694 0.2502 0.6095
O ×1 at 0.8690 0.0000 0.1089
O ×2 at 0.3621 0.2342 0.1110
O ×1 at 0.3694 0.0000 0.6094
O ×1 at 0.3691 0.5000 0.6106
O ×1 at 0.6308 0.0000 0.3907
O ×2 at 0.6361 0.7647 0.8889
O ×1 at 0.6305 0.5000 0.3897
O ×2 at 0.1306 0.7502 0.3908
O ×1 at 0.1028 0.5000 0.8875
O ×1 at 0.1336 0.0000 0.8888
Volume 251.7 Å³ per formula unit, formation energy -1291 kcal/mol

---

### BaCaEuWO6
Space group F-43m (No. 216), 40 atoms in the conventional cell
Cell: a = 8.292 Å
Ba ×4 at 0.7500 0.7500 0.7500
Ca ×4 at 0.0000 0.5000 0.0000
Eu ×4 at 0.2500 0.2500 0.2500
W ×4 at 0.0000 0.5000 0.5000
O ×24 at 0.0000 0.5000 0.2694
Volume 142.5 Å³ per formula unit, formation energy -699 kcal/mol
Same arrangement of atoms: SrTbEuSbO6, SrLaFeTiO6, SrEuTiSnO6, PrEuFeHfO6